KTNb2O6 (Fm-3m), T = Pr, Nd, Eu and Gd (computed, machine-learned potential, ±0.03 eV per atom)

| compound | a (Å) | formation energy (eV per formula unit) |
| --- | --- | --- |
| KPrNb2O6 | 7.990 | -28.97 |
| KNdNb2O6 | 7.986 | -28.92 |
| KEuNb2O6 | 7.991 | -29.58 |
| KGdNb2O6 | 7.969 | -28.30 |


KFeG3 (Pnma), G = Cl, Br and I (±0.03 eV/atom)

KFeCl3: a 8.668 Å; b 3.811 Å; c 13.965 Å; volume per formula unit 115.3 Å³; energy of formation -1.662 eV/atom. KFeBr3: a 9.156 Å; b 3.992 Å; c 14.743 Å; volume per formula unit 134.7 Å³; energy of formation -1.304 eV/atom. KFeI3: a 9.924 Å; b 4.268 Å; c 15.886 Å; volume per formula unit 168.2 Å³; energy of formation -0.911 eV/atom.


KT (I4_1/acd), T = Ge, Sn and Pb (±1.2 kcal/mol per atom)

compound  a (Å)   c (Å)   energy of formation (kcal/mol)
KGe       10.630  17.294  -10
KSn       11.275  18.482  -15
KPb       11.368  18.658  -14


QHS (P2_1/m), Q = Na, K and Rb (±0.05 eV per atom)

compound,a (Å),b (Å),c (Å),β (°),volume per formula unit (Å³),formation energy (eV per formula unit)
NaHS,3.894,4.435,5.900,99.7,50.2,−2.49
KHS,4.315,4.866,6.516,100.9,67.2,−2.77
RbHS,4.517,5.067,6.800,101.3,76.3,−2.77